Bond lengths by coordination number (calculated)

bond      neighbours  average length, median (Å)  average length, middle 80% (Å)  crystals  example
Si(IV)–F  6           1.69                        1.68–1.69                       15        CsRb2SiF7